## Relaxed crystal structures (calculated, ±0.03 eV/atom)

### CaMn6O5F7
Space group P1 (No. 1), 19 atoms in the conventional cell
Cell: a = 6.354 Å, b = 6.406 Å, c = 6.421 Å, α = 79.52 °, β = 62.43 °, γ = 79.03 °
Ca ×1 at 0.9266 0.8353 0.4071
Mn ×1 at 0.4322 0.8369 0.8939
Mn ×1 at 0.4523 0.7223 0.4020
Mn ×1 at 0.6265 0.3357 0.6808
Mn ×1 at 0.3424 0.2047 0.2846
Mn ×1 at 0.0585 0.4866 0.9664
Mn ×1 at 0.9212 0.9590 0.8855
O ×1 at 0.5991 0.6436 0.6436
O ×1 at 0.3118 0.9215 0.1945
O ×1 at 0.1297 0.7293 0.0232
O ×1 at 0.6848 0.0259 0.7359
O ×1 at 0.3416 0.3338 0.9551
F ×1 at 0.7364 0.6427 0.0604
F ×1 at 0.9471 0.3282 0.4087
F ×1 at 0.9300 0.2788 0.8984
F ×1 at 0.4706 0.3824 0.4321
F ×1 at 0.0914 0.6607 0.6388
F ×1 at 0.6880 0.9991 0.2441
F ×1 at 0.2682 0.0068 0.6197
Volume 226.1 Å³ per formula unit, formation energy -2.621 eV/atom

### Ca14MnP9O36F3
Space group P3 (No. 143), 126 atoms in the conventional cell
Cell: a = 9.309 Å, c = 20.461 Å
Ca ×1 at 0.3333 0.6667 0.8305
Ca ×1 at 0.3333 0.6667 0.5010
Ca ×1 at 0.3333 0.6667 0.1694
Ca ×1 at 0.6667 0.3333 0.9977
Ca ×1 at 0.6667 0.3333 0.6634
Ca ×1 at 0.6667 0.3333 0.3304
Ca ×1 at 0.6667 0.3333 0.8311
Ca ×1 at 0.6667 0.3333 0.4970
Ca ×1 at 0.6667 0.3333 0.1648
Ca ×1 at 0.3333 0.6667 0.9996
Ca ×3 at 0.2481 0.2420 0.9151
Ca ×3 at 0.2487 0.2408 0.5821
Ca ×3 at 0.2485 0.2403 0.2497
Ca ×3 at 0.7541 0.7587 0.7477
Ca ×3 at 0.7525 0.7586 0.4155
Ca ×3 at 0.7497 0.7579 0.0828
Mn ×1 at 0.3333 0.6667 0.6685
Mn ×1 at 0.3333 0.6667 0.3368
P ×3 at 0.0299 0.3981 0.9146
P ×3 at 0.0320 0.3995 0.5832
P ×3 at 0.0321 0.3994 0.2511
P ×3 at 0.9732 0.6018 0.7464
P ×3 at 0.9735 0.6014 0.4137
P ×3 at 0.9701 0.6016 0.0819
O ×3 at 0.0869 0.3432 0.8539
O ×3 at 0.0990 0.3682 0.5194
O ×3 at 0.0989 0.3676 0.1873
O ×3 at 0.9111 0.6539 0.6868
O ×3 at 0.9131 0.6584 0.3552
O ×3 at 0.9149 0.6613 0.0222
O ×3 at 0.9221 0.6626 0.8070
O ×3 at 0.9216 0.6585 0.4754
O ×3 at 0.9144 0.6569 0.1430
O ×3 at 0.0843 0.3392 0.9747
O ×3 at 0.0662 0.3077 0.6375
O ×3 at 0.0668 0.3082 0.3054
O ×3 at 0.8413 0.3248 0.9140
O ×3 at 0.8454 0.3355 0.5792
O ×3 at 0.8455 0.3354 0.2470
O ×3 at 0.1626 0.6759 0.7442
O ×3 at 0.1624 0.6744 0.4119
O ×3 at 0.1580 0.6732 0.0820
O ×3 at 0.1217 0.5890 0.9152
O ×3 at 0.1288 0.5884 0.5957
O ×3 at 0.1286 0.5884 0.2633
O ×3 at 0.8810 0.4109 0.7481
O ×3 at 0.8800 0.4104 0.4136
O ×3 at 0.8772 0.4107 0.0807
F ×1 at 0.0000 0.0000 0.9125
F ×1 at 0.0000 0.0000 0.5666
F ×1 at 0.0000 0.0000 0.2346
F ×1 at 0.0000 0.0000 0.7456
F ×1 at 0.0000 0.0000 0.4142
F ×1 at 0.0000 0.0000 0.0814
Volume 767.8 Å³ per formula unit, formation energy -3.320 eV/atom

### CaMoF5
Space group P2_1/c (No. 14), 28 atoms in the conventional cell
Cell: a = 5.528 Å, b = 10.568 Å, c = 7.719 Å, β = 109.52 °
Ca ×4 at 0.5308 0.0176 0.7539
Mo ×4 at 0.1089 0.7545 0.8989
F ×4 at 0.4056 0.8833 0.9453
F ×4 at 0.3582 0.6070 0.9998
F ×4 at 0.1239 0.4014 0.7010
F ×4 at 0.1924 0.1392 0.6436
F ×4 at 0.1369 0.6835 0.6572
Volume 106.3 Å³ per formula unit, formation energy -3.159 eV/atom

### Na2Ca4ZrNbSi4O16F2
Space group P2_1 (No. 4), 60 atoms in the conventional cell
Cell: a = 7.330 Å, b = 10.212 Å, c = 10.828 Å, β = 109.21 °
Na ×2 at 0.8107 0.8254 0.8785
Na ×2 at 0.9410 0.6780 0.6277
Ca ×2 at 0.0545 0.5611 0.3495
Ca ×2 at 0.1978 0.9422 0.1548
Ca ×2 at 0.7040 0.9429 0.1472
Ca ×2 at 0.5524 0.1728 0.3693
Zr ×2 at 0.5514 0.5443 0.3420
Nb ×2 at 0.6773 0.3044 0.1227
Si ×2 at 0.0623 0.8731 0.4389
Si ×2 at 0.7010 0.6295 0.0840
Si ×2 at 0.6246 0.8731 0.4315
Si ×2 at 0.1355 0.6244 0.0747
O ×2 at 0.5740 0.7255 0.4599
O ×2 at 0.5902 0.9820 0.5318
O ×2 at 0.1877 0.7604 0.0174
O ×2 at 0.8611 0.8842 0.4766
O ×2 at 0.1501 0.7312 0.4897
O ×2 at 0.0154 0.8968 0.2857
O ×2 at 0.5325 0.3745 0.2484
O ×2 at 0.5233 0.9293 0.2870
O ×2 at 0.2741 0.6001 0.2241
O ×2 at 0.7101 0.6317 0.2353
O ×2 at 0.8825 0.9999 0.0172
O ×2 at 0.9244 0.6503 0.0921
O ×2 at 0.7341 0.1568 0.2205
O ×2 at 0.8210 0.4970 0.4754
O ×2 at 0.5922 0.7576 0.0067
O ×2 at 0.6226 0.4919 0.0118
F ×2 at 0.7579 0.6470 0.7600
F ×2 at 0.9583 0.3796 0.2267
Volume 382.7 Å³ per formula unit, formation energy -3.323 eV/atom

### Na5Ca4P4O16F
Space group I-4 (No. 82), 60 atoms in the conventional cell
Cell: a = 11.548 Å, c = 5.398 Å
Na ×8 at 0.3888 0.4071 0.2360
Na ×2 at 0.0000 0.5000 0.7500
Ca ×8 at 0.8218 0.3887 0.2281
P ×8 at 0.1045 0.7496 0.7632
O ×8 at 0.6180 0.6030 0.7804
O ×8 at 0.2214 0.4628 0.4985
O ×8 at 0.7708 0.2918 0.8039
O ×8 at 0.1874 0.4503 0.9589
F ×2 at 0.0000 0.5000 0.2500
Volume 360.0 Å³ per formula unit, formation energy -2.996 eV/atom

### Na2CaPO4F
Space group P2_1/c (No. 14), 72 atoms in the conventional cell
Cell: a = 13.243 Å, b = 7.059 Å, c = 10.574 Å, β = 113.50 °
Na ×4 at 0.5913 0.7452 0.1776
Na ×4 at 0.9112 0.7270 0.5887
Na ×4 at 0.1699 0.0208 0.2378
Na ×4 at 0.3353 0.4760 0.0459
Ca ×4 at 0.8312 0.9877 0.3023
Ca ×4 at 0.6726 0.5070 0.4506
P ×4 at 0.0864 0.7417 0.9411
P ×4 at 0.5840 0.2550 0.6443
O ×4 at 0.9682 0.7330 0.8313
O ×4 at 0.1451 0.5502 0.9513
O ×4 at 0.6418 0.0772 0.7242
O ×4 at 0.3529 0.9333 0.7814
O ×4 at 0.8500 0.4009 0.5958
O ×4 at 0.9146 0.2227 0.9151
O ×4 at 0.5354 0.7648 0.8678
O ×4 at 0.5838 0.2504 0.9978
F ×4 at 0.7637 0.7693 0.8800
F ×4 at 0.2583 0.2718 0.3794
Volume 113.3 Å³ per formula unit, formation energy -2.999 eV/atom

* * *

## Relaxed crystal structure (±0.7 kcal/mol per atom)

NaCa3SmP3O12F
Space group P1 (No. 1), 84 atoms in the conventional cell
Cell: a = 9.321 Å, b = 9.343 Å, c = 13.727 Å, α = 90.63 °, β = 90.23 °, γ = 119.80 °
Na: neighbours 8 to 9 O at 2.32–3.01 Å
Ca: neighbours 6 to 8 O at 2.31–3.04 Å, 0 to 1 F at 2.30–2.39 Å
Sm: neighbours 0 to 1 F at 2.30 Å, 7 to 9 O at 2.31–3.26 Å
P: neighbours 4 O at 1.51–1.56 Å
O: neighbours 1 P at 1.51–1.56 Å, 0 to 2 Sm at 2.31–3.26 Å, 0 to 1 Na at 2.32–3.01 Å, 0 to 3 Ca at 2.31–3.04 Å
F: neighbours 2 to 3 Ca at 2.30–2.39 Å, 0 to 1 Sm at 2.30 Å
Volume 259.3 Å³ per formula unit, formation energy -1593 kcal/mol